# Relaxed crystal structures (computed, ±0.7 kcal/mol per atom)

Na18Zn4Nb8Si15S3O72
Space group P1 (No. 1), 120 atoms in the conventional cell
Cell: a = 8.926 Å, b = 8.928 Å, c = 21.825 Å, α = 89.74 °, β = 89.80 °, γ = 60.08 °
Na: neighbours 6 to 8 O at 2.22–3.04 Å
Nb: neighbours 6 O at 1.84–2.26 Å
Zn: neighbours 4 to 6 O at 1.93–2.22 Å
Si: neighbours 4 O at 1.55–1.70 Å
S: neighbours 4 O at 1.43–1.51 Å
O: neighbours 0 to 1 Si at 1.55–1.70 Å, 0 to 1 Zn at 1.93–2.22 Å, 0 to 3 Na at 2.22–3.04 Å, 0 to 1 S at 1.43–1.51 Å, 0 to 1 Nb at 1.84–2.26 Å
Volume 1507.5 Å³ per formula unit, formation energy -7204 kcal/mol

Na42Zn20Nb4Si15S21O144
Space group P1 (No. 1), 246 atoms in the conventional cell
Cell: a = 9.024 Å, b = 15.512 Å, c = 21.473 Å, α = 85.24 °, β = 88.92 °, γ = 89.92 °
Na: neighbours 5 to 8 O at 2.22–3.04 Å
Nb: neighbours 6 O at 1.81–2.22 Å
Zn: neighbours 4 to 6 O at 1.87–2.34 Å
Si: neighbours 4 O at 1.59–1.75 Å
S: neighbours 4 O at 1.44–1.55 Å
O: neighbours 0 to 1 Si at 1.59–1.75 Å, 0 to 2 Zn at 1.87–2.34 Å, 0 to 4 Na at 2.22–3.04 Å, 0 to 1 S at 1.44–1.55 Å, 0 to 1 Nb at 1.81–2.22 Å
Volume 2995.0 Å³ per formula unit, formation energy -12387 kcal/mol

Na10Zn4Nb4Si7S5O48
Space group P1 (No. 1), 234 atoms in the conventional cell
Cell: a = 8.926 Å, b = 15.276 Å, c = 21.839 Å, α = 91.37 °, β = 90.20 °, γ = 90.01 °
Na: neighbours 5 to 9 O at 2.18–3.05 Å
Nb: neighbours 6 O at 1.83–2.26 Å
Zn: neighbours 4 to 6 O at 1.84–2.33 Å
Si: neighbours 4 O at 1.55–1.75 Å
S: neighbours 4 O at 1.42–1.54 Å
O: neighbours 0 to 1 Si at 1.55–1.75 Å, 0 to 1 Zn at 1.84–2.33 Å, 0 to 4 Na at 2.18–3.05 Å, 0 to 1 S at 1.42–1.54 Å, 0 to 1 Nb at 1.83–2.26 Å
Volume 992.3 Å³ per formula unit, formation energy -4179 kcal/mol

Na42Zn16Nb8Si21S15O144
Space group P1 (No. 1), 246 atoms in the conventional cell
Cell: a = 8.894 Å, b = 15.591 Å, c = 21.873 Å, α = 90.03 °, β = 90.48 °, γ = 90.03 °
Na: neighbours 5 to 8 O at 2.18–3.05 Å
Nb: neighbours 6 O at 1.83–2.25 Å
Zn: neighbours 4 to 5 O at 1.89–2.33 Å
Si: neighbours 4 O at 1.57–1.76 Å
S: neighbours 4 O at 1.43–1.55 Å
O: neighbours 0 to 1 Si at 1.57–1.76 Å, 0 to 1 Zn at 1.89–2.33 Å, 0 to 4 Na at 2.18–3.05 Å, 0 to 1 S at 1.43–1.55 Å, 0 to 1 Nb at 1.83–2.25 Å
Volume 3033.1 Å³ per formula unit, formation energy -13105 kcal/mol

* * *

# Relaxed crystal structure (±0.03 eV per atom)

Na4ZnNbSi2PO12
Space group Cc (No. 9), 84 atoms in the conventional cell
Cell: a = 15.142 Å, b = 9.089 Å, c = 8.878 Å, β = 124.77 °
Na ×4 at 0.1914 0.9180 0.6327; neighbours 7 O at 2.27–2.87 Å
Na ×4 at 0.0186 0.3864 0.2097; neighbours 7 O at 2.28–2.91 Å
Na ×4 at 0.3215 0.4540 0.8959; neighbours 7 O at 2.35–2.68 Å
Na ×4 at 0.2732 0.2550 0.5187; neighbours 6 O at 2.34–2.79 Å
Nb ×4 at 0.1061 0.2535 0.6540; neighbours 6 O at 1.92–2.10 Å
Zn ×4 at 0.3994 0.2694 0.3405; neighbours 5 O at 1.95–2.28 Å
Si ×4 at 0.9988 0.0461 0.2563; neighbours 4 O at 1.59–1.68 Å
Si ×4 at 0.1419 0.5937 0.5359; neighbours 4 O at 1.57–1.69 Å
P ×4 at 0.3454 0.1097 0.9663; neighbours 4 O at 1.49–1.59 Å
O ×4 at 0.3215 0.1606 0.0996; neighbours 1 P at 1.49 Å, 1 Zn at 2.02 Å, 1 Na at 2.27 Å
O ×4 at 0.4058 0.4649 0.2556; neighbours 1 Si at 1.59 Å, 1 Zn at 1.95 Å, 2 Na at 2.35–2.68 Å
O ×4 at 0.5216 0.1359 0.4522; neighbours 1 Si at 1.57 Å, 1 Zn at 1.95 Å, 1 Na at 2.32 Å
O ×4 at 0.1598 0.3723 0.8683; neighbours 1 Si at 1.69 Å, 1 Nb at 1.92 Å, 2 Na at 2.43–2.82 Å
O ×4 at 0.0751 0.0811 0.7432; neighbours 1 Si at 1.68 Å, 1 Nb at 1.93 Å, 2 Na at 2.85–2.87 Å
O ×4 at 0.9590 0.3297 0.5249; neighbours 1 P at 1.59 Å, 1 Nb at 1.96 Å, 1 Na at 2.91 Å
O ×4 at 0.2266 0.3308 0.2298; neighbours 1 Si at 1.60 Å, 1 Zn at 2.28 Å, 3 Na at 2.34–2.38 Å
O ×4 at 0.4443 0.3389 0.5923; neighbours 1 Si at 1.59 Å, 1 Zn at 2.03 Å, 3 Na at 2.28–2.52 Å
O ×4 at 0.3389 0.0547 0.4453; neighbours 1 P at 1.50 Å, 3 Na at 2.34–2.43 Å
O ×4 at 0.2658 0.1849 0.7765; neighbours 1 P at 1.56 Å, 1 Nb at 2.10 Å, 3 Na at 2.44–2.67 Å
O ×4 at 0.0848 0.1324 0.4498; neighbours 1 Si at 1.65 Å, 1 Nb at 1.98 Å, 3 Na at 2.46–2.91 Å
O ×4 at 0.1502 0.4103 0.5526; neighbours 1 Si at 1.67 Å, 1 Nb at 1.99 Å, 3 Na at 2.49–2.68 Å
Volume 250.9 Å³ per formula unit, formation energy -54.72 eV per formula unit

* * *

# Relaxed crystal structures (±5 kJ/mol per atom)

### Zn2TiNb2O8
Space group P-1 (No. 2), 26 atoms in the conventional cell
Cell: a = 5.238 Å, b = 5.817 Å, c = 9.883 Å, α = 106.12 °, β = 90.07 °, γ = 90.53 °
Ti ×2 at 0.7330 0.3646 0.0005
Nb ×2 at 0.7798 0.7378 0.7676
Nb ×2 at 0.7515 0.9783 0.2286
Zn ×2 at 0.7243 0.5732 0.4400
Zn ×2 at 0.7706 0.1323 0.5641
O ×2 at 0.4158 0.8025 0.8675
O ×2 at 0.0828 0.9210 0.1290
O ×2 at 0.9109 0.5691 0.8901
O ×2 at 0.5879 0.6871 0.1166
O ×2 at 0.0716 0.7147 0.6363
O ×2 at 0.4250 0.0739 0.3482
O ×2 at 0.1409 0.1520 0.6135
O ×2 at 0.3625 0.5456 0.3853
Volume 144.6 Å³ per formula unit, formation energy -3169 kJ/mol

### ThI3
Space group Cccm (No. 66), 64 atoms in the conventional cell
Cell: a = 8.722 Å, b = 20.190 Å, c = 14.656 Å
Th ×4 at 0.0000 0.0000 0.5000
Th ×4 at 0.0000 0.0000 0.2500
Th ×8 at 0.1723 0.1715 0.5000
I ×8 at 0.2500 0.2500 0.3180
I ×16 at 0.2119 0.4512 0.3703
I ×16 at 0.3874 0.3774 0.1288
I ×8 at 0.5306 0.1985 0.5000
Volume 161.3 Å³ per formula unit, formation energy -527 kJ/mol

### Li6NiMnC2P2O14
Space group Pm (No. 6), 26 atoms in the conventional cell
Cell: a = 4.889 Å, b = 6.383 Å, c = 8.387 Å, β = 95.96 °
Li ×1 at 0.2005 0.5000 0.1023
Li ×2 at 0.7349 0.7326 0.2697
Li ×2 at 0.2668 0.2327 0.7305
Li ×1 at 0.7987 0.0000 0.8959
Mn ×1 at 0.7780 0.5000 0.6591
Ni ×1 at 0.2104 0.0000 0.3323
P ×1 at 0.2700 0.5000 0.4063
P ×1 at 0.7371 0.0000 0.5879
C ×1 at 0.3234 0.0000 0.0443
C ×1 at 0.6693 0.5000 0.9633
O ×1 at 0.0712 0.0000 0.0716
O ×1 at 0.6006 0.5000 0.1067
O ×1 at 0.5052 0.0000 0.1680
O ×2 at 0.1594 0.6883 0.3047
O ×1 at 0.8432 0.0000 0.4241
O ×1 at 0.5876 0.5000 0.4217
O ×1 at 0.4191 0.0000 0.5638
O ×1 at 0.1805 0.5000 0.5748
O ×2 at 0.8426 0.8147 0.6945
O ×1 at 0.4812 0.5000 0.8427
O ×1 at 0.3965 0.0000 0.9016
O ×1 at 0.9201 0.5000 0.9349
Volume 260.3 Å³ per formula unit, formation energy -5670 kJ/mol

### Li2Mn2FeP3O12
Space group C2 (No. 5), 80 atoms in the conventional cell
Cell: a = 14.604 Å, b = 8.755 Å, c = 8.226 Å, β = 120.99 °
Li ×2 at 0.0000 0.8655 0.5000
Li ×2 at 0.0000 0.1631 0.0000
Li ×4 at 0.1837 0.5361 0.4123
Mn ×4 at 0.1015 0.7511 0.8939
Mn ×4 at 0.0923 0.2428 0.3975
Fe ×4 at 0.7523 0.2539 0.7578
P ×4 at 0.6493 0.5967 0.8287
P ×2 at 0.0000 0.5631 0.5000
P ×2 at 0.0000 0.4649 0.0000
P ×4 at 0.6465 0.3934 0.3110
O ×4 at 0.8569 0.8137 0.8557
O ×4 at 0.9538 0.5644 0.0909
O ×4 at 0.6638 0.4192 0.8339
O ×4 at 0.0438 0.8650 0.3090
O ×4 at 0.0463 0.1417 0.8205
O ×4 at 0.7411 0.6617 0.0142
O ×4 at 0.9163 0.6751 0.3477
O ×4 at 0.9102 0.3603 0.8519
O ×4 at 0.3488 0.6456 0.3456
O ×4 at 0.9349 0.4684 0.5576
O ×4 at 0.6725 0.5652 0.3130
O ×4 at 0.7382 0.3291 0.5045
Volume 225.4 Å³ per formula unit, formation energy -4586 kJ/mol

### SnW3O9
Space group Cmcm (No. 63), 52 atoms in the conventional cell
Cell: a = 12.867 Å, b = 7.433 Å, c = 7.545 Å
Sn ×4 at 0.5000 0.5578 0.7500
W ×8 at 0.7507 0.2417 0.2500
W ×4 at 0.5000 0.0101 0.7500
O ×8 at 0.7500 0.2500 0.0000
O ×8 at 0.4016 0.7951 0.7500
O ×8 at 0.3909 0.8279 0.2500
O ×8 at 0.2122 0.9991 0.7500
O ×4 at 0.5000 0.0000 0.0000
Volume 180.4 Å³ per formula unit, formation energy -2545 kJ/mol

### Rb2ZrO3
Space group Cc (No. 9), 24 atoms in the conventional cell
Cell: a = 6.623 Å, b = 12.828 Å, c = 5.840 Å, β = 98.59 °
Rb ×4 at 0.9646 0.4132 0.4673
Rb ×4 at 0.5070 0.2559 0.4792
Zr ×4 at 0.9601 0.0515 0.4641
O ×4 at 0.2678 0.4721 0.2199
O ×4 at 0.9476 0.2019 0.4601
O ×4 at 0.1541 0.0276 0.2116
Volume 122.6 Å³ per formula unit, formation energy -1548 kJ/mol

### HfSb
Space group Cmcm (No. 63), 24 atoms in the conventional cell
Cell: a = 3.744 Å, b = 10.325 Å, c = 13.892 Å
Hf ×4 at 0.0000 0.1155 0.7500
Hf ×8 at 0.5000 0.0712 0.1082
Sb ×4 at 0.5000 0.3275 0.7500
Sb ×8 at 0.5000 0.3573 0.0490
Volume 44.8 Å³ per formula unit, formation energy -142 kJ/mol

### TbSe3
Space group Cm (No. 8), 8 atoms in the conventional cell
Cell: a = 7.637 Å, b = 7.309 Å, c = 4.213 Å, β = 121.41 °
Tb ×2 at 0.0766 0.0000 0.1484
Se ×4 at 0.2200 0.7533 0.7806
Se ×2 at 0.9835 0.5000 0.2901
Volume 100.3 Å³ per formula unit, formation energy -464 kJ/mol

* * *

# Relaxed crystal structure (±0.03 eV per atom)

Na15Zn10Nb2P9S9O72
Space group P1 (No. 1), 117 atoms in the conventional cell
Cell: a = 8.770 Å, b = 8.799 Å, c = 21.592 Å, α = 90.11 °, β = 90.73 °, γ = 119.88 °
Na: neighbours 6 to 8 O at 2.24–3.03 Å
Nb: neighbours 6 O at 1.87–2.08 Å
Zn: neighbours 5 to 6 O at 1.91–2.34 Å
P: neighbours 4 O at 1.50–1.62 Å
S: neighbours 4 O at 1.45–1.52 Å
O: neighbours 0 to 1 P at 1.50–1.62 Å, 0 to 1 Zn at 1.91–2.34 Å, 0 to 3 Na at 2.24–3.03 Å, 0 to 1 S at 1.45–1.52 Å, 0 to 1 Nb at 1.87–2.08 Å
Volume 1444.5 Å³ per formula unit, formation energy −255.17 eV per formula unit

* * *

# Crystal structures of Na9Zn2Nb4Si6P3O36 (±7 meV/atom)

A) P1, 750.5 Å³ per formula unit, relative energy 0 meV/atom; a = 8.917 Å, b = 21.907 Å, c = 23.468 Å, α = 89.9 °, β = 79.2 °, γ = 89.8 °
   Na: 5 to 9 O at 2.21–3.05 Å
   Nb: 6 O at 1.84–2.14 Å
   Zn: 4 to 6 O at 1.88–2.33 Å
   Si: 4 O at 1.56–1.70 Å
   P: 4 O at 1.48–1.59 Å
   O: 0 to 1 P at 1.48–1.59 Å, 0 to 1 Zn at 1.88–2.33 Å, 0 to 4 Na at 2.21–3.05 Å, 0 to 1 Si at 1.56–1.70 Å, 0 to 1 Nb at 1.84–2.14 Å
B) P1, 746.5 Å³ per formula unit, relative energy 17 meV/atom; a = 8.887 Å, b = 12.613 Å, c = 15.359 Å, α = 114.0 °, β = 106.5 °, γ = 90.3 °
   Na: 6 to 8 O at 2.24–3.02 Å
   Nb: 6 O at 1.84–2.17 Å
   Zn: 5 to 6 O at 1.91–2.26 Å
   Si: 4 O at 1.55–1.69 Å
   P: 4 O at 1.49–1.59 Å
   O: 0 to 1 Si at 1.55–1.69 Å, 0 to 1 Nb at 1.84–2.17 Å, 0 to 4 Na at 2.24–3.02 Å, 0 to 1 Zn at 1.91–2.26 Å, 0 to 1 P at 1.49–1.59 Å

* * *

# ZNd3 in P6_3/mmc (No. 194): Z = Pm, Sm, Tb, Dy, Ho, Er, Tm and Yb (±1.2 kcal/mol per atom)

| compound | a (Å) | c (Å) | energy of formation (kcal/mol) |
| --- | --- | --- | --- |
| PmNd3 | 7.248 | 5.832 | 2 |
| SmNd3 | 7.243 | 5.830 | 1 |
| TbNd3 | 7.241 | 5.802 | 2 |
| DyNd3 | 7.227 | 5.789 | 1 |
| HoNd3 | 7.227 | 5.780 | 2 |
| ErNd3 | 7.223 | 5.775 | 1 |
| TmNd3 | 7.218 | 5.769 | 1 |
| YbNd3 | 7.299 | 5.845 | 4 |